## Crystal structures (calculated, ±0.05 eV/atom)

K2H5B6NO2
Space group Cmcm (No. 63), 64 atoms in the conventional cell
Cell: a = 5.864 Å, b = 16.606 Å, c = 7.847 Å
K ×4 at 0.5000 0.7893 0.7500; neighbours 2 O at 2.86 Å, 10 B at 3.14–3.35 Å
K ×4 at 0.0000 0.0000 0.5000; neighbours 4 H at 2.77 Å, 4 O at 2.83 Å, 4 B at 3.40 Å
B ×4 at 0.0000 0.5780 0.7500; neighbours 1 N at 1.51 Å, 4 B at 1.70 Å
B ×16 at 0.3506 0.8512 0.3599; neighbours 1 H at 1.19 Å, 4 B at 1.70–1.75 Å, 3 K at 3.23–3.40 Å
B ×4 at 0.0000 0.7213 0.7500; neighbours 1 H at 1.19 Å, 4 B at 1.72 Å, 2 K at 3.14 Å
H ×16 at 0.2921 0.6492 0.5319; neighbours 1 B at 1.19 Å, 1 K at 2.77 Å
H ×4 at 0.0000 0.7932 0.7500; neighbours 1 B at 1.19 Å
N ×4 at 0.5000 0.9871 0.7500; neighbours 2 O at 1.25 Å, 1 B at 1.51 Å
O ×8 at 0.6831 0.9490 0.7500; neighbours 1 N at 1.25 Å, 3 K at 2.83–2.86 Å
Volume 191.0 Å³ per formula unit, formation energy -0.382 eV/atom

ErCu5
Space group F-43m (No. 216), 24 atoms in the conventional cell
Cell: a = 6.973 Å
Er ×4 at 0.7500 0.2500 0.7500; neighbours 16 Cu at 2.89–3.02 Å
Cu ×4 at 0.5000 0.0000 0.5000; neighbours 12 Cu at 2.89 Å, 4 Er at 3.02 Å
Cu ×16 at 0.3739 0.6261 0.3739; neighbours 9 Cu at 2.44–2.89 Å, 3 Er at 2.89 Å
Volume 84.8 Å³ per formula unit, formation energy -0.184 eV/atom

BeErNF6
Space group P-1 (No. 2), 18 atoms in the conventional cell
Cell: a = 5.630 Å, b = 6.849 Å, c = 7.613 Å, α = 114.42 °, β = 102.52 °, γ = 92.77 °
Er ×2 at 0.3236 0.8685 0.7490; neighbours 6 F at 2.15–2.19 Å
Be ×2 at 0.7034 0.7014 0.3992; neighbours 4 F at 1.54 Å
N ×2 at 0.0806 0.5441 0.0787; neighbours 1 N at 1.23 Å, 1 F at 1.38 Å
F ×2 at 0.7043 0.8264 0.2709; neighbours 1 Be at 1.54 Å, 1 Er at 2.17 Å
F ×2 at 0.3309 0.5452 0.7320; neighbours 1 Be at 1.54 Å, 1 Er at 2.17 Å
F ×2 at 0.4938 0.7586 0.5043; neighbours 1 Be at 1.54 Å, 1 Er at 2.15 Å
F ×2 at 0.8791 0.6166 0.8586; neighbours 1 N at 1.38 Å
F ×2 at 0.3037 0.9958 0.0557; neighbours 2 Er at 2.16–2.19 Å
F ×2 at 0.9529 0.7681 0.5591; neighbours 1 Be at 1.55 Å, 1 Er at 2.16 Å
Volume 128.9 Å³ per formula unit, formation energy -3.067 eV/atom

Mn2In2O7
Space group Fd-3m (No. 227), 88 atoms in the conventional cell, origin choice 2
Cell: a = 9.685 Å
Mn ×16 at 0.0000 0.7500 0.2500; neighbours 6 O at 1.88 Å
In ×16 at 0.5000 0.7500 0.2500; neighbours 8 O at 2.10–2.37 Å
O ×48 at 0.3750 0.3750 0.5814; neighbours 2 Mn at 1.88 Å, 2 In at 2.37 Å
O ×8 at 0.1250 0.1250 0.1250; neighbours 4 In at 2.10 Å
Volume 113.5 Å³ per formula unit, formation energy -1.894 eV/atom

ScNiSi
Space group Pnma (No. 62), 12 atoms in the conventional cell
Cell: a = 6.387 Å, b = 3.996 Å, c = 6.939 Å
Sc ×4 at 0.0052 0.7500 0.7037; neighbours 6 Ni at 2.75–2.99 Å, 6 Si at 2.78–2.98 Å, 6 Sc at 3.26–4.00 Å
Si ×4 at 0.2980 0.2500 0.5936; neighbours 4 Ni at 2.33–2.47 Å, 6 Sc at 2.78–2.98 Å
Ni ×4 at 0.6844 0.2500 0.5786; neighbours 4 Si at 2.33–2.47 Å, 6 Sc at 2.75–2.99 Å
Volume 44.3 Å³ per formula unit, formation energy -0.903 eV/atom

Li9Co5Mn2O16
Space group P1 (No. 1), 32 atoms in the conventional cell
Cell: a = 4.854 Å, b = 4.950 Å, c = 10.914 Å, α = 80.72 °, β = 85.70 °, γ = 80.47 °
Li ×1 at 0.2640 0.4411 0.0636; neighbours 6 O at 2.01–2.14 Å
Li ×1 at 0.7378 0.5677 0.9424; neighbours 6 O at 1.96–2.16 Å
Li ×1 at 0.2516 0.6849 0.8157; neighbours 6 O at 1.96–2.12 Å
Li ×1 at 0.2515 0.1845 0.3031; neighbours 6 O at 1.97–2.19 Å
Li ×1 at 0.7423 0.3146 0.1797; neighbours 6 O at 1.99–2.18 Å
Li ×1 at 0.2494 0.9403 0.5657; neighbours 6 O at 2.05–2.11 Å
Li ×1 at 0.7518 0.0596 0.4374; neighbours 6 O at 1.98–2.10 Å
Li ×1 at 0.7473 0.8094 0.6913; neighbours 6 O at 2.05–2.13 Å
Li ×1 at 0.5004 0.8779 0.1226; neighbours 6 O at 2.00–2.05 Å
Mn ×1 at 0.0006 0.9976 0.0035; neighbours 6 O at 1.86–1.96 Å
Mn ×1 at 0.5003 0.6272 0.3712; neighbours 6 O at 1.85–1.96 Å
Co ×1 at 0.5001 0.1252 0.8756; neighbours 6 O at 1.90–1.93 Å
Co ×1 at 0.0002 0.2496 0.7503; neighbours 6 O at 1.91 Å
Co ×1 at 0.5001 0.3743 0.6258; neighbours 6 O at 1.90–1.92 Å
Co ×1 at 0.0001 0.4991 0.5009; neighbours 6 O at 1.90–1.93 Å
Co ×1 at 0.9998 0.7502 0.2487; neighbours 6 O at 1.90–1.95 Å
O ×1 at 0.1062 0.0758 0.1529; neighbours 1 Mn at 1.86 Å, 1 Co at 1.90 Å, 4 Li at 1.99–2.14 Å
O ×1 at 0.6396 0.2083 0.0212; neighbours 1 Mn at 1.90 Å, 1 Co at 1.90 Å, 4 Li at 1.96–2.05 Å
O ×1 at 0.1315 0.3175 0.9016; neighbours 2 Co at 1.91 Å, 1 Mn at 1.95 Å, 3 Li at 2.06–2.16 Å
O ×1 at 0.1325 0.8170 0.4035; neighbours 1 Mn at 1.91 Å, 2 Co at 1.93–1.95 Å, 3 Li at 2.07–2.11 Å
O ×1 at 0.6327 0.9388 0.2879; neighbours 1 Mn at 1.85 Å, 1 Co at 1.92 Å, 4 Li at 1.98–2.16 Å
O ×1 at 0.1298 0.5651 0.6521; neighbours 3 Co at 1.90 Å, 3 Li at 2.09–2.12 Å
O ×1 at 0.6293 0.6920 0.5285; neighbours 2 Co at 1.92 Å, 1 Mn at 1.96 Å, 3 Li at 2.08–2.10 Å
O ×1 at 0.6314 0.4411 0.7760; neighbours 3 Co at 1.90–1.93 Å, 3 Li at 2.05–2.14 Å
O ×1 at 0.3604 0.8091 0.9643; neighbours 1 Mn at 1.89 Å, 1 Co at 1.90 Å, 4 Li at 1.96–2.07 Å
O ×1 at 0.8694 0.9321 0.8472; neighbours 2 Co at 1.92 Å, 1 Mn at 1.96 Å, 3 Li at 2.05–2.10 Å
O ×1 at 0.3702 0.0598 0.7218; neighbours 3 Co at 1.90–1.93 Å, 3 Li at 2.05–2.12 Å
O ×1 at 0.3679 0.5406 0.2303; neighbours 1 Mn at 1.85 Å, 1 Co at 1.93 Å, 4 Li at 1.97–2.08 Å
O ×1 at 0.8941 0.6771 0.0950; neighbours 1 Mn at 1.86 Å, 1 Co at 1.90 Å, 4 Li at 2.01–2.10 Å
O ×1 at 0.3697 0.3065 0.4738; neighbours 2 Co at 1.91 Å, 1 Mn at 1.96 Å, 3 Li at 2.08–2.19 Å
O ×1 at 0.8676 0.4311 0.3488; neighbours 1 Mn at 1.90 Å, 2 Co at 1.92–1.94 Å, 3 Li at 2.08–2.18 Å
O ×1 at 0.8705 0.1849 0.5976; neighbours 3 Co at 1.90 Å, 3 Li at 2.07–2.13 Å
Volume 254.9 Å³ per formula unit, formation energy -1.921 eV/atom

MgTiNi2
Space group Fm-3m (No. 225), 16 atoms in the conventional cell
Cell: a = 6.008 Å
Mg ×4 at 0.0000 0.0000 0.0000; neighbours 8 Ni at 2.60 Å, 6 Ti at 3.00 Å
Ti ×4 at 0.0000 0.0000 0.5000; neighbours 8 Ni at 2.60 Å, 6 Mg at 3.00 Å
Ni ×8 at 0.7500 0.2500 0.7500; neighbours 4 Ti at 2.60 Å, 4 Mg at 2.60 Å, 6 Ni at 3.00 Å
Volume 54.2 Å³ per formula unit, formation energy -0.276 eV/atom

ThNI
Space group P4/nmm (No. 129), 6 atoms in the conventional cell, origin choice 2
Cell: a = 4.091 Å, c = 9.203 Å
Th ×2 at 0.2500 0.2500 0.8765; neighbours 4 N at 2.34 Å, 5 I at 3.49–4.23 Å
I ×2 at 0.7500 0.7500 0.6642; neighbours 5 Th at 3.49–4.23 Å
N ×2 at 0.2500 0.7500 0.0000; neighbours 4 Th at 2.34 Å
Volume 77.0 Å³ per formula unit, formation energy -1.927 eV/atom

* * *

## Crystal structure (±0.03 eV per atom)

Ba2MgLuSbO6
Space group P1 (No. 1), 11 atoms in the conventional cell
Cell: a = 6.163 Å, b = 6.193 Å, c = 6.413 Å, α = 70.61 °, β = 67.54 °, γ = 60.68 °
Ba ×1; neighbours 7 O at 2.55–3.60 Å
Ba ×1; neighbours 7 O at 2.46–3.59 Å
Lu ×1; neighbours 6 O at 2.14–2.44 Å
Mg ×1; neighbours 4 O at 1.96–2.05 Å
Sb ×1; neighbours 3 O at 1.94–2.06 Å
O ×1; neighbours 1 Mg at 1.96 Å, 1 Lu at 2.37 Å, 2 Ba at 2.54–2.57 Å
O ×1; neighbours 1 Mg at 1.96 Å, 1 Lu at 2.17 Å, 2 Ba at 2.48–2.55 Å
O ×1; neighbours 1 Sb at 1.94 Å, 1 Lu at 2.27 Å, 3 Ba at 2.73–3.59 Å
O ×1; neighbours 1 Sb at 1.99 Å, 1 Lu at 2.25 Å, 3 Ba at 2.83–3.60 Å
O ×1; neighbours 1 Mg at 2.05 Å, 1 Sb at 2.06 Å, 1 Lu at 2.44 Å, 2 Ba at 2.89–3.52 Å
O ×1; neighbours 1 Mg at 1.99 Å, 1 Lu at 2.14 Å, 2 Ba at 2.46–2.63 Å
Volume 194.0 Å³ per formula unit, formation energy -29.70 eV per formula unit